Ba2LaI7 polymorphs (computed, machine-learned potential, ±6 kJ/mol)

1) P2_1/c, 441.9 Å³ per formula unit, relative energy 46.9 kJ/mol
   Ba: 8 I at 3.34–4.48 Å
   La: 7 I at 3.19–3.38 Å
   I: 0 to 2 La at 3.19–3.38 Å, 2 to 3 Ba at 3.34–4.48 Å
2) P2_1/c, 412.4 Å³ per formula unit, relative energy 0.0 kJ/mol
   Ba: 9 I at 3.48–3.80 Å
   La: 7 I at 3.16–3.27 Å
   I: 1 La at 3.16–3.27 Å, 2 to 3 Ba at 3.48–3.80 Å
3) C2/c, 393.6 Å³ per formula unit, relative energy 23.9 kJ/mol
   Ba: 9 I at 3.43–3.96 Å
   La: 9 I at 3.26–3.48 Å
   I: 1 to 2 La at 3.26–3.48 Å, 2 to 3 Ba at 3.43–3.96 Å